# Crystal structure (calculated, from a machine-learned potential, ±0.03 eV per atom)

Li3Ti2P3O12
Space group C2/c (No. 15), 80 atoms in the conventional cell
Cell: a = 14.040 Å, b = 8.956 Å, c = 8.580 Å, β = 123.65 °
Li ×8 at 0.6955 0.5297 0.1336
Li ×4 at 0.7500 0.2500 0.0000
Ti ×8 at 0.8931 0.7438 0.3542
P ×8 at 0.8435 0.4095 0.4633
P ×4 at 0.0000 0.9534 0.7500
O ×8 at 0.5681 0.5507 0.6986
O ×8 at 0.7668 0.3329 0.2702
O ×8 at 0.8236 0.5776 0.4259
O ×8 at 0.8120 0.3710 0.6019
O ×8 at 0.9652 0.3587 0.5391
O ×8 at 0.9118 0.8573 0.5825
Volume 224.5 Å³ per formula unit, formation energy -55.27 eV per formula unit

---

# Crystal structure (±0.03 eV/atom)

### LiTiP2O7
Space group P2_1 (No. 4), 22 atoms in the conventional cell
Cell: a = 4.877 Å, b = 8.182 Å, c = 6.964 Å, β = 108.63 °
Li ×2; neighbours 4 O at 1.94–2.04 Å
Ti ×2; neighbours 6 O at 1.95–2.10 Å
P ×2; neighbours 4 O at 1.51–1.59 Å
P ×2; neighbours 4 O at 1.51–1.60 Å
O ×2; neighbours 1 P at 1.51 Å, 1 Ti at 2.02 Å
O ×2; neighbours 1 P at 1.51 Å, 1 Li at 1.94 Å, 1 Ti at 2.10 Å
O ×2; neighbours 1 P at 1.52 Å, 1 Li at 2.04 Å, 1 Ti at 2.05 Å
O ×2; neighbours 2 P at 1.59 Å
O ×2; neighbours 1 P at 1.51 Å, 1 Li at 2.02 Å, 1 Ti at 2.06 Å
O ×2; neighbours 1 P at 1.52 Å, 1 Li at 1.98 Å, 1 Ti at 2.05 Å
O ×2; neighbours 1 P at 1.51 Å, 1 Ti at 1.95 Å
Volume 131.7 Å³ per formula unit, formation energy -2.761 eV/atom